# Relaxed crystal structures (calculated, ±0.03 eV per atom)

### Cs3Tb7Te12
Space group Pmn2_1 (No. 31), 44 atoms in the conventional cell
Cell: a = 4.404 Å, b = 13.440 Å, c = 28.121 Å
Cs ×2 at 0.5000 0.5227 0.3753; neighbours 7 Te at 3.82–3.90 Å, 2 Cs at 4.40 Å, 3 Tb at 4.70–5.09 Å
Cs ×2 at 0.5000 0.9716 0.6310; neighbours 7 Te at 3.71–3.93 Å, 4 Cs at 4.40–4.81 Å, 3 Tb at 4.68–5.15 Å
Cs ×2 at 0.5000 0.8018 0.0244; neighbours 6 Te at 3.66–4.32 Å, 4 Cs at 4.40–4.81 Å, 4 Tb at 4.43–5.34 Å
Tb ×2 at 0.5000 0.1648 0.3164; neighbours 6 Te at 3.01–3.19 Å, 7 Tb at 4.29–4.56 Å, 1 Cs at 5.09 Å
Tb ×2 at 0.5000 0.3387 0.6839; neighbours 6 Te at 3.02–3.16 Å, 7 Tb at 4.31–4.50 Å, 3 Cs at 5.15–5.34 Å
Tb ×2 at 0.5000 0.7544 0.5005; neighbours 6 Te at 3.03–3.11 Å, 6 Tb at 4.34–4.40 Å, 2 Cs at 4.69 Å
Tb ×2 at 0.5000 0.0348 0.9131; neighbours 6 Te at 3.06–3.17 Å, 8 Tb at 4.35–4.53 Å, 1 Cs at 4.43 Å
Tb ×2 at 0.5000 0.4592 0.0857; neighbours 6 Te at 3.02–3.19 Å, 8 Tb at 4.34–4.53 Å, 1 Cs at 4.92 Å
Tb ×2 at 0.5000 0.8308 0.2877; neighbours 6 Te at 3.02–3.15 Å, 7 Tb at 4.31–4.56 Å, 1 Cs at 4.82 Å
Tb ×2 at 0.5000 0.6684 0.7124; neighbours 6 Te at 3.02–3.14 Å, 7 Tb at 4.29–4.53 Å, 1 Cs at 4.68 Å
Te ×2 at 0.5000 0.1231 0.4220; neighbours 3 Tb at 3.02–3.07 Å, 2 Cs at 3.76 Å
Te ×2 at 0.5000 0.3847 0.5783; neighbours 3 Tb at 3.03 Å, 2 Cs at 3.66 Å
Te ×2 at 0.5000 0.0037 0.8013; neighbours 5 Tb at 3.15–3.19 Å
Te ×2 at 0.5000 0.4953 0.1979; neighbours 5 Tb at 3.14–3.19 Å
Te ×2 at 0.5000 0.8182 0.1779; neighbours 3 Tb at 3.05–3.09 Å, 3 Cs at 3.82–4.32 Å
Te ×2 at 0.5000 0.6799 0.8205; neighbours 3 Tb at 3.04 Å, 2 Cs at 3.82 Å
Te ×2 at 0.5000 0.8095 0.3959; neighbours 4 Tb at 3.03–3.08 Å, 1 Cs at 3.90 Å
Te ×2 at 0.5000 0.6951 0.6045; neighbours 4 Tb at 3.03–3.07 Å, 1 Cs at 3.79 Å
Te ×2 at 0.5000 0.0871 0.0189; neighbours 3 Tb at 3.06–3.11 Å, 3 Cs at 3.84–3.93 Å
Te ×2 at 0.5000 0.4009 0.9821; neighbours 3 Tb at 3.02–3.08 Å, 2 Cs at 3.86 Å
Te ×2 at 0.5000 0.1782 0.2096; neighbours 3 Tb at 3.01 Å, 2 Cs at 3.71 Å
Te ×2 at 0.5000 0.3229 0.7910; neighbours 3 Tb at 3.02 Å, 2 Cs at 3.84 Å
Volume 832.2 Å³ per formula unit, formation energy -36.09 eV per formula unit

---

### CsTbZnTe3
Space group Cmcm (No. 63), 24 atoms in the conventional cell
Cell: a = 4.378 Å, b = 16.643 Å, c = 11.598 Å
Cs ×4 at 0.0000 0.2551 0.2500; neighbours 8 Te at 3.78–4.09 Å, 2 Zn at 4.20 Å, 2 Cs at 4.38 Å, 6 Tb at 5.14–5.46 Å
Tb ×4 at 0.5000 0.5000 0.0000; neighbours 6 Te at 3.06 Å, 4 Zn at 3.69 Å, 2 Tb at 4.38 Å, 6 Cs at 5.14–5.46 Å
Zn ×4 at 0.5000 0.0395 0.2500; neighbours 4 Te at 2.64–2.74 Å, 4 Tb at 3.69 Å, 2 Cs at 4.20 Å
Te ×4 at 0.0000 0.0596 0.7500; neighbours 2 Zn at 2.74 Å, 2 Tb at 3.06 Å, 2 Cs at 3.78 Å
Te ×8 at 0.5000 0.1236 0.4431; neighbours 1 Zn at 2.64 Å, 2 Tb at 3.08 Å, 3 Cs at 3.82–4.09 Å
Volume 211.2 Å³ per formula unit, formation energy -7.87 eV per formula unit

---

### CsTe7
Space group P4/ncc (No. 130), 128 atoms in the conventional cell, origin choice 2
Cell: a = 18.702 Å, c = 13.350 Å
Cs ×4 at 0.7500 0.7500 0.0051; neighbours 16 Te at 3.92–4.69 Å
Cs ×4 at 0.2500 0.7500 0.5000; neighbours 16 Te at 3.82–4.70 Å
Cs ×8 at 0.5057 0.4943 0.7500; neighbours 16 Te at 3.89–4.19 Å
Te ×16 at 0.5957 0.8006 0.8198; neighbours 2 Te at 2.77–2.82 Å, 2 Cs at 3.92–4.19 Å
Te ×16 at 0.6076 0.6798 0.7003; neighbours 3 Te at 2.77–3.29 Å, 2 Cs at 3.95–4.01 Å
Te ×16 at 0.4020 0.6868 0.8054; neighbours 2 Te at 2.77 Å, 2 Cs at 4.03–4.16 Å
Te ×16 at 0.4033 0.8016 0.6745; neighbours 2 Te at 2.77–2.80 Å, 2 Cs at 3.82–4.11 Å
Te ×16 at 0.5001 0.7502 0.5316; neighbours 4 Te at 2.80–3.29 Å, 2 Cs at 4.69 Å
Te ×16 at 0.4423 0.5944 0.5062; neighbours 3 Te at 2.90–3.13 Å, 3 Cs at 3.92–4.63 Å
Te ×16 at 0.5580 0.9071 0.5013; neighbours 3 Te at 2.90–3.15 Å, 3 Cs at 3.89–4.64 Å
Volume 291.8 Å³ per formula unit, formation energy -2.27 eV per formula unit

---

### Cs2Te5
Space group Cmcm (No. 63), 28 atoms in the conventional cell
Cell: a = 9.265 Å, b = 12.154 Å, c = 10.025 Å
Cs ×4 at 0.5000 0.0678 0.7500; neighbours 9 Te at 3.83–3.92 Å, 7 Cs at 4.32–5.68 Å
Cs ×4 at 0.5000 0.7122 0.7500; neighbours 9 Te at 3.80–3.94 Å, 5 Cs at 4.32–5.68 Å
Te ×16 at 0.7677 0.1099 0.4627; neighbours 2 Te at 2.77–3.03 Å, 4 Cs at 3.80–3.92 Å
Te ×4 at 0.5000 0.3878 0.7500; neighbours 4 Te at 3.03 Å, 2 Cs at 3.89–3.94 Å
Volume 282.2 Å³ per formula unit, formation energy -4.63 eV per formula unit

---

### CsTe4
Space group P2_1/c (No. 14), 20 atoms in the conventional cell
Cell: a = 7.752 Å, b = 7.227 Å, c = 14.051 Å, β = 93.69 °
Cs ×4 at 0.6454 0.6209 0.3502; neighbours 12 Te at 3.80–4.77 Å, 3 Cs at 5.03–5.20 Å
Te ×4 at 0.6255 0.1136 0.4647; neighbours 2 Te at 2.78–2.92 Å, 4 Cs at 3.91–4.77 Å
Te ×4 at 0.8397 0.0199 0.2136; neighbours 2 Te at 2.75–3.10 Å, 3 Cs at 3.83–4.21 Å
Te ×4 at 0.8778 0.4426 0.1252; neighbours 3 Te at 2.84–3.10 Å, 3 Cs at 3.95–4.71 Å
Te ×4 at 0.9552 0.8089 0.0676; neighbours 2 Te at 2.75–2.84 Å, 2 Cs at 3.80–3.94 Å
Volume 196.4 Å³ per formula unit, formation energy -2.30 eV per formula unit

---

### Cs3Te22
Space group Cm (No. 8), 50 atoms in the conventional cell
Cell: a = 13.339 Å, b = 20.306 Å, c = 9.426 Å, β = 134.94 °
Cs ×4 at 0.4977 0.6742 0.9970; neighbours 16 Te at 3.98–4.27 Å
Cs ×2 at 0.0022 0.5000 0.9987; neighbours 14 Te at 3.84–4.77 Å
Te ×2 at 0.6042 0.5000 0.9100; neighbours 3 Te at 2.83–3.15 Å, 3 Cs at 4.10–4.76 Å
Te ×4 at 0.7880 0.8841 0.4310; neighbours 2 Te at 2.80 Å, 2 Cs at 3.84–4.07 Å
Te ×4 at 0.6454 0.8805 0.8595; neighbours 2 Te at 2.78–2.80 Å, 2 Cs at 3.85–4.05 Å
Te ×4 at 0.8033 0.8033 0.2062; neighbours 2 Te at 2.80 Å, 2 Cs at 4.00–4.25 Å
Te ×4 at 0.7020 0.6918 0.8057; neighbours 2 Te at 2.77–2.81 Å, 2 Cs at 4.02–4.21 Å
Te ×4 at 0.2126 0.8830 0.5707; neighbours 2 Te at 2.77–2.81 Å, 2 Cs at 3.85–4.11 Å
Te ×2 at 0.6804 0.5000 0.2764; neighbours 3 Te at 2.83–3.20 Å, 2 Cs at 4.04 Å
Te ×4 at 0.3610 0.8865 0.1516; neighbours 2 Te at 2.80 Å, 2 Cs at 3.84–4.14 Å
Te ×4 at 0.4006 0.8050 0.6006; neighbours 2 Te at 2.78–2.81 Å, 2 Cs at 3.98–4.27 Å
Te ×4 at 0.1014 0.6940 0.4030; neighbours 2 Te at 2.80 Å, 2 Cs at 4.03–4.20 Å
Te ×2 at 0.2891 0.5000 0.6807; neighbours 3 Te at 2.87–3.08 Å, 3 Cs at 4.17–4.61 Å
Te ×2 at 0.4970 0.5000 0.4863; neighbours 2 Te at 2.90–3.15 Å, 2 Cs at 4.67–4.77 Å
Te ×2 at 0.3942 0.5000 0.0931; neighbours 3 Te at 2.87–3.06 Å, 3 Cs at 4.12–4.64 Å
Te ×2 at 0.0083 0.5000 0.5166; neighbours 2 Te at 2.87–3.20 Å, 1 Cs at 4.60 Å
Volume 903.6 Å³ per formula unit, formation energy -6.63 eV per formula unit